Crystal structures (calculated, from a machine-learned potential, ±0.03 eV/atom)

NaMg2Ti2PS5O24
Space group P1 (No. 1), 105 atoms in the conventional cell
Cell: a = 8.423 Å, b = 8.428 Å, c = 21.941 Å, α = 90.09 °, β = 90.14 °, γ = 119.81 °
Na: neighbours 6 O at 2.35–2.70 Å
Mg: neighbours 6 O at 1.90–2.14 Å
Ti: neighbours 6 O at 1.79–2.05 Å
P: neighbours 4 O at 1.47–1.61 Å
S: neighbours 4 O at 1.42–1.52 Å
O: neighbours 0 to 1 P at 1.47–1.61 Å, 0 to 1 Ti at 1.79–2.05 Å, 0 to 1 S at 1.42–1.52 Å, 0 to 1 Mg at 1.90–2.14 Å, 0 to 1 Na at 2.35–2.70 Å
Volume 450.5 Å³ per formula unit, formation energy -2.215 eV/atom

Na3Mg2Ti2P3S3O24
Space group P1 (No. 1), 111 atoms in the conventional cell
Cell: a = 8.548 Å, b = 8.567 Å, c = 21.680 Å, α = 89.81 °, β = 89.97 °, γ = 60.11 °
Na: neighbours 6 to 9 O at 2.27–3.05 Å
Mg: neighbours 6 O at 1.94–2.19 Å
Ti: neighbours 6 O at 1.81–2.14 Å
P: neighbours 4 O at 1.48–1.57 Å
S: neighbours 4 O at 1.44–1.49 Å
O: neighbours 0 to 1 P at 1.48–1.57 Å, 0 to 1 Mg at 1.94–2.19 Å, 0 to 2 Na at 2.27–3.05 Å, 0 to 1 Ti at 1.81–2.14 Å, 0 to 1 S at 1.44–1.49 Å
Volume 458.8 Å³ per formula unit, formation energy -2.481 eV/atom

Na7Mg3TiP5SO24
Space group P1 (No. 1), 123 atoms in the conventional cell
Cell: a = 8.814 Å, b = 8.817 Å, c = 21.264 Å, α = 90.37 °, β = 90.22 °, γ = 119.95 °
Na: neighbours 6 to 8 O at 2.29–3.05 Å
Mg: neighbours 6 O at 1.95–2.38 Å
Ti: neighbours 6 O at 1.84–2.09 Å
P: neighbours 4 O at 1.50–1.59 Å
S: neighbours 4 O at 1.44–1.49 Å
O: neighbours 0 to 1 P at 1.50–1.59 Å, 0 to 1 Mg at 1.95–2.38 Å, 1 to 3 Na at 2.29–3.05 Å, 0 to 1 S at 1.44–1.49 Å, 0 to 1 Ti at 1.84–2.09 Å
Volume 477.2 Å³ per formula unit, formation energy -2.664 eV/atom

Na6Mg3TiP4S2O24
Space group P1 (No. 1), 120 atoms in the conventional cell
Cell: a = 8.754 Å, b = 8.754 Å, c = 21.504 Å, α = 89.69 °, β = 89.46 °, γ = 60.05 °
Na: neighbours 5 to 8 O at 2.25–3.05 Å
Mg: neighbours 6 O at 1.93–2.29 Å
Ti: neighbours 6 O at 1.84–2.10 Å
P: neighbours 4 O at 1.48–1.60 Å
S: neighbours 4 O at 1.44–1.49 Å
O: neighbours 0 to 1 S at 1.44–1.49 Å, 0 to 1 Mg at 1.93–2.29 Å, 0 to 3 Na at 2.25–3.05 Å, 0 to 1 P at 1.48–1.60 Å, 0 to 1 Ti at 1.84–2.10 Å
Volume 476.0 Å³ per formula unit, formation energy -2.572 eV/atom

Na3MgYP2SO12
Space group Cc (No. 9), 80 atoms in the conventional cell
Cell: a = 15.571 Å, b = 9.082 Å, c = 9.005 Å, β = 125.14 °
Na ×4; neighbours 9 O at 2.38–3.01 Å
Na ×4; neighbours 7 O at 2.33–3.04 Å
Na ×4; neighbours 6 O at 2.26–2.70 Å
Y ×4; neighbours 6 O at 2.09–2.28 Å
Mg ×4; neighbours 6 O at 2.08–2.26 Å
P ×4; neighbours 4 O at 1.53 Å
P ×4; neighbours 4 O at 1.52–1.56 Å
S ×4; neighbours 4 O at 1.45–1.48 Å
O ×4; neighbours 1 P at 1.54 Å, 1 Mg at 2.15 Å, 2 Na at 2.52–2.88 Å
O ×4; neighbours 1 S at 1.45 Å, 1 Mg at 2.13 Å
O ×4; neighbours 1 P at 1.52 Å, 1 Mg at 2.08 Å, 1 Na at 2.33 Å
O ×4; neighbours 1 P at 1.54 Å, 1 Y at 2.15 Å, 3 Na at 2.60–3.04 Å
O ×4; neighbours 1 P at 1.53 Å, 1 Y at 2.09 Å, 1 Na at 2.93 Å
O ×4; neighbours 1 S at 1.47 Å, 1 Y at 2.28 Å, 1 Na at 2.53 Å
O ×4; neighbours 1 P at 1.53 Å, 1 Mg at 2.12 Å, 2 Na at 2.37 Å
O ×4; neighbours 1 P at 1.52 Å, 1 Mg at 2.09 Å, 2 Na at 2.26–2.39 Å
O ×4; neighbours 1 S at 1.47 Å, 1 Mg at 2.26 Å, 3 Na at 2.46–2.73 Å
O ×4; neighbours 1 P at 1.54 Å, 1 Y at 2.18 Å, 2 Na at 2.55–2.70 Å
O ×4; neighbours 1 S at 1.48 Å, 1 Y at 2.27 Å, 2 Na at 2.46–2.64 Å
O ×4; neighbours 1 P at 1.56 Å, 1 Y at 2.25 Å, 3 Na at 2.45–2.55 Å
Volume 260.3 Å³ per formula unit, formation energy -2.682 eV/atom

Na3Mg2Y2PS5O24
Space group P1 (No. 1), 111 atoms in the conventional cell
Cell: a = 8.805 Å, b = 8.831 Å, c = 22.448 Å, α = 90.13 °, β = 90.07 °, γ = 119.86 °
Na: neighbours 6 to 9 O at 2.26–3.00 Å
Y: neighbours 6 O at 2.08–2.32 Å
Mg: neighbours 6 O at 1.95–2.21 Å
P: neighbours 4 O at 1.50–1.56 Å
S: neighbours 4 O at 1.44–1.49 Å
O: neighbours 0 to 1 S at 1.44–1.49 Å, 0 to 1 Y at 2.08–2.32 Å, 0 to 2 Na at 2.26–3.00 Å, 0 to 1 P at 1.50–1.56 Å, 0 to 1 Mg at 1.95–2.21 Å
Volume 504.6 Å³ per formula unit, formation energy -2.413 eV/atom